Mixtures of solids and their lowest-energy products at 0 K (computed, from a machine-learned potential)

La2S3 + GeS2 → La2GeS5   -0.41 ± 0.18 eV
AgBr + LuBr3: no products of lower energy found
PbF4 + GeF2 → GeF4 + PbF2   -3.94 ± 0.06 eV


Relaxed crystal structures (±0.7 kcal/mol per atom)

LaTaSiS2O12
Space group Cc (No. 9), 204 atoms in the conventional cell
Cell: a = 15.649 Å, b = 8.979 Å, c = 22.853 Å, β = 90.14 °
La ×4 at 0.5086 0.4883 0.6266; neighbours 6 O at 2.16–2.55 Å
La ×4 at 0.6652 0.9997 0.2951; neighbours 6 O at 2.20–2.50 Å
La ×4 at 0.8322 0.4944 0.9582; neighbours 6 O at 2.17–2.51 Å
Ta ×4 at 0.5065 0.4909 0.3520; neighbours 6 O at 1.83–2.16 Å
Ta ×4 at 0.6626 0.9941 0.0196; neighbours 6 O at 1.82–2.15 Å
Ta ×4 at 0.8349 0.5011 0.6844; neighbours 6 O at 1.88–2.06 Å
Si ×4 at 0.6499 0.3990 0.7495; neighbours 4 O at 1.57–1.70 Å
Si ×4 at 0.6445 0.2749 0.4159; neighbours 4 O at 1.56–1.69 Å
Si ×4 at 0.9793 0.4089 0.0823; neighbours 4 O at 1.56–1.70 Å
S ×4 at 0.9673 0.2714 0.7520; neighbours 4 O at 1.43–1.51 Å
S ×4 at 0.8789 0.8261 0.7503; neighbours 4 O at 1.44–1.51 Å
S ×4 at 0.5439 0.8184 0.4192; neighbours 4 O at 1.44–1.51 Å
S ×4 at 0.8182 0.9140 0.4181; neighbours 4 O at 1.44–1.50 Å
S ×4 at 0.8059 0.7735 0.0839; neighbours 4 O at 1.43–1.51 Å
S ×4 at 0.7142 0.3216 0.0836; neighbours 4 O at 1.44–1.51 Å
O ×4 at 0.5020 0.6956 0.7025; neighbours 1 S at 1.43 Å, 1 La at 2.55 Å
O ×4 at 0.9000 0.9132 0.6995; neighbours 1 S at 1.44 Å, 1 La at 2.48 Å
O ×4 at 0.5884 0.3984 0.6952; neighbours 1 Si at 1.57 Å, 1 La at 2.16 Å
O ×4 at 0.9453 0.8373 0.3000; neighbours 1 S at 1.51 Å, 1 Ta at 2.06 Å
O ×4 at 0.5985 0.5051 0.3030; neighbours 1 Si at 1.70 Å, 1 Ta at 1.83 Å
O ×4 at 0.9415 0.1539 0.2983; neighbours 1 S at 1.48 Å, 1 Ta at 2.16 Å
O ×4 at 0.6683 0.1740 0.3627; neighbours 1 Si at 1.56 Å, 1 La at 2.20 Å
O ×4 at 0.5602 0.9086 0.3686; neighbours 1 S at 1.44 Å, 1 La at 2.49 Å
O ×4 at 0.7605 0.8924 0.3696; neighbours 1 S at 1.44 Å, 1 La at 2.46 Å
O ×4 at 0.6283 0.8378 0.9739; neighbours 1 Si at 1.69 Å, 1 Ta at 1.83 Å
O ×4 at 0.7755 0.0046 0.9667; neighbours 1 S at 1.49 Å, 1 Ta at 2.15 Å
O ×4 at 0.6120 0.1567 0.9649; neighbours 1 S at 1.51 Å, 1 Ta at 2.08 Å
O ×4 at 0.8222 0.7048 0.0286; neighbours 1 S at 1.43 Å, 1 La at 2.49 Å
O ×4 at 0.7266 0.4247 0.0362; neighbours 1 S at 1.44 Å, 1 La at 2.51 Å
O ×4 at 0.9175 0.4337 0.0293; neighbours 1 Si at 1.56 Å, 1 La at 2.17 Å
O ×4 at 0.7850 0.3396 0.6304; neighbours 1 S at 1.51 Å, 1 Ta at 2.06 Å
O ×4 at 0.9372 0.5082 0.6404; neighbours 1 Si at 1.66 Å, 1 Ta at 1.89 Å
O ×4 at 0.7815 0.6547 0.6301; neighbours 1 S at 1.51 Å, 1 Ta at 2.03 Å
O ×4 at 0.8749 0.1335 0.6042; neighbours 1 S at 1.44 Å, 1 La at 2.52 Å
O ×4 at 0.5047 0.2584 0.5935; neighbours 1 Si at 1.57 Å, 1 La at 2.20 Å
O ×4 at 0.6304 0.6648 0.6095; neighbours 1 S at 1.45 Å, 1 La at 2.51 Å
O ×4 at 0.5474 0.3493 0.4021; neighbours 1 Si at 1.69 Å, 1 Ta at 1.83 Å
O ×4 at 0.5512 0.6566 0.4039; neighbours 1 S at 1.50 Å, 1 Ta at 2.03 Å
O ×4 at 0.8920 0.0085 0.3993; neighbours 1 S at 1.50 Å, 1 Ta at 2.10 Å
O ×4 at 0.5222 0.1131 0.2745; neighbours 1 S at 1.44 Å, 1 La at 2.50 Å
O ×4 at 0.6766 0.7571 0.2747; neighbours 1 Si at 1.57 Å, 1 La at 2.24 Å
O ×4 at 0.7932 0.1425 0.2700; neighbours 1 S at 1.44 Å, 1 La at 2.45 Å
O ×4 at 0.7263 0.8665 0.0787; neighbours 1 S at 1.50 Å, 1 Ta at 2.03 Å
O ×4 at 0.7278 0.1663 0.0632; neighbours 1 S at 1.49 Å, 1 Ta at 2.10 Å
O ×4 at 0.5708 0.0038 0.0683; neighbours 1 Si at 1.70 Å, 1 Ta at 1.82 Å
O ×4 at 0.7065 0.5944 0.9320; neighbours 1 Si at 1.57 Å, 1 La at 2.24 Å
O ×4 at 0.8506 0.2274 0.9394; neighbours 1 S at 1.45 Å, 1 La at 2.45 Å
O ×4 at 0.9602 0.6570 0.9433; neighbours 1 S at 1.44 Å, 1 La at 2.50 Å
O ×4 at 0.8823 0.3401 0.7369; neighbours 1 S at 1.51 Å, 1 Ta at 2.02 Å
O ×4 at 0.8840 0.6628 0.7351; neighbours 1 S at 1.51 Å, 1 Ta at 2.01 Å
O ×4 at 0.7361 0.4953 0.7308; neighbours 1 Si at 1.66 Å, 1 Ta at 1.88 Å
Volume 267.6 Å³ per formula unit, formation energy -954 kcal/mol

---

La2Ta3S2O8
Space group Pnnm (No. 58), 60 atoms in the conventional cell
Cell: a = 9.849 Å, b = 11.734 Å, c = 7.640 Å
La ×4 at 0.7940 0.1641 0.5000; neighbours 7 O at 2.46–2.64 Å, 2 S at 3.00–3.07 Å
La ×4 at 0.7284 0.6550 0.5000; neighbours 7 O at 2.45–2.63 Å, 2 S at 2.89–3.05 Å
Ta ×8 at 0.1362 0.0803 0.7502; neighbours 6 O at 1.83–2.29 Å
Ta ×4 at 0.0000 0.5000 0.7849; neighbours 2 O at 1.97 Å, 4 S at 2.45–2.69 Å
S ×4 at 0.9823 0.3455 0.0000; neighbours 2 Ta at 2.45 Å, 2 La at 3.05–3.07 Å
S ×4 at 0.4792 0.1332 0.0000; neighbours 2 Ta at 2.69 Å, 2 La at 2.89–3.00 Å
O ×4 at 0.3669 0.5521 0.0000; neighbours 2 Ta at 1.94 Å, 1 La at 2.64 Å
O ×4 at 0.1507 0.0495 0.0000; neighbours 2 Ta at 1.95 Å, 1 La at 2.52 Å
O ×8 at 0.7872 0.7772 0.2507; neighbours 1 Ta at 1.83 Å, 2 La at 2.45 Å
O ×8 at 0.1972 0.4743 0.7646; neighbours 2 Ta at 1.97–2.06 Å, 2 La at 2.60–2.63 Å
O ×8 at 0.5567 0.6031 0.2563; neighbours 2 Ta at 1.92–2.29 Å, 2 La at 2.55–2.59 Å
Volume 220.7 Å³ per formula unit, formation energy -1071 kcal/mol

---

La4Ti5S12O2
Space group Amm2 (No. 38), 92 atoms in the conventional cell
Cell: a = 8.469 Å, b = 14.478 Å, c = 14.482 Å
La ×8 at 0.7366 0.2085 0.4996; neighbours 1 O at 2.49 Å, 8 S at 2.90–3.17 Å
La ×4 at 0.7332 0.0000 0.2943; neighbours 1 O at 2.46 Å, 8 S at 2.91–3.11 Å
La ×4 at 0.7402 0.0000 0.7124; neighbours 1 O at 2.50 Å, 8 S at 2.89–3.18 Å
Ti ×4 at 0.5000 0.8977 0.1043; neighbours 2 O at 1.94–1.96 Å, 4 S at 2.35–2.59 Å
Ti ×4 at 0.5000 0.6035 0.3988; neighbours 2 O at 1.94–1.96 Å, 4 S at 2.31–2.64 Å
Ti ×4 at 0.5000 0.2468 0.7530; neighbours 6 S at 2.42–2.46 Å
Ti ×2 at 0.0000 0.0000 0.4934; neighbours 6 S at 2.31–2.75 Å
Ti ×2 at 0.0000 0.0000 0.9944; neighbours 6 S at 2.21–2.69 Å
Ti ×4 at 0.0000 0.8215 0.1801; neighbours 6 S at 2.40–2.82 Å
S ×8 at 0.2845 0.8256 0.1772; neighbours 3 Ti at 2.35–2.42 Å, 2 La at 3.05–3.09 Å
S ×8 at 0.2792 0.6701 0.3324; neighbours 2 Ti at 2.31–2.46 Å, 2 La at 2.99–3.02 Å
S ×4 at 0.6822 0.0000 0.0039; neighbours 5 Ti at 2.59–2.69 Å
S ×4 at 0.5000 0.1303 0.6326; neighbours 1 Ti at 2.43 Å, 4 La at 3.00 Å
S ×4 at 0.5000 0.8686 0.3706; neighbours 1 Ti at 2.45 Å, 4 La at 2.96 Å
S ×4 at 0.0000 0.8704 0.3651; neighbours 2 Ti at 2.64–2.77 Å, 4 La at 3.11–3.17 Å
S ×4 at 0.0000 0.1340 0.6280; neighbours 2 Ti at 2.75–2.82 Å, 4 La at 3.10–3.18 Å
S ×4 at 0.7273 0.0000 0.5012; neighbours 1 Ti at 2.31 Å, 4 La at 3.00–3.06 Å
S ×4 at 0.0000 0.3353 0.5150; neighbours 2 Ti at 2.40 Å, 2 La at 2.90 Å
S ×2 at 0.0000 0.0000 0.1676; neighbours 3 Ti at 2.51–2.59 Å, 2 La at 2.91 Å
S ×2 at 0.0000 0.0000 0.8415; neighbours 1 Ti at 2.21 Å, 2 La at 2.89 Å
O ×4 at 0.5000 0.3100 0.5027; neighbours 2 Ti at 1.94–1.96 Å, 2 La at 2.49 Å
O ×2 at 0.5000 0.0000 0.1927; neighbours 2 Ti at 1.96 Å, 2 La at 2.46 Å
O ×2 at 0.5000 0.0000 0.8133; neighbours 2 Ti at 1.94 Å, 2 La at 2.50 Å
Volume 443.9 Å³ per formula unit, formation energy -1158 kcal/mol

---

La6Ti2S8O5
Space group P2_1 (No. 4), 42 atoms in the conventional cell
Cell: a = 12.596 Å, b = 4.032 Å, c = 16.311 Å, β = 96.85 °
La ×2 at 0.3207 0.2454 0.6485; neighbours 2 O at 2.43–2.81 Å, 5 S at 2.79–2.95 Å
La ×2 at 0.6036 0.2498 0.1265; neighbours 3 O at 2.48–2.75 Å, 6 S at 2.96–3.07 Å
La ×2 at 0.9300 0.2452 0.1187; neighbours 8 S at 2.88–3.29 Å, 1 O at 3.02 Å
La ×2 at 0.6169 0.7511 0.6023; neighbours 3 O at 2.44–3.08 Å, 5 S at 2.91–3.10 Å
La ×2 at 0.9999 0.7491 0.6195; neighbours 8 S at 2.83–3.21 Å
La ×2 at 0.2703 0.2513 0.1015; neighbours 4 O at 2.46–2.62 Å, 5 S at 2.88–3.09 Å
Ti ×2 at 0.5590 0.2723 0.7736; neighbours 5 O at 1.83–2.15 Å, 1 S at 2.69 Å
Ti ×2 at 0.8464 0.2965 0.7683; neighbours 3 O at 1.79–2.27 Å, 3 S at 2.33–2.70 Å
S ×2 at 0.5696 0.2479 0.9389; neighbours 1 Ti at 2.69 Å, 5 La at 2.97–3.07 Å
S ×2 at 0.7634 0.7472 0.0763; neighbours 5 La at 2.88–3.04 Å
S ×2 at 0.0868 0.7438 0.0688; neighbours 1 Ti at 2.70 Å, 5 La at 3.00–3.09 Å
S ×2 at 0.2246 0.7456 0.7325; neighbours 5 La at 2.79–3.29 Å
S ×2 at 0.1960 0.7535 0.3740; neighbours 1 Ti at 2.33 Å, 4 La at 3.08–3.21 Å
S ×2 at 0.6080 0.2476 0.4648; neighbours 5 La at 2.91–3.02 Å
S ×2 at 0.0297 0.2412 0.7540; neighbours 1 Ti at 2.36 Å, 4 La at 2.88–2.99 Å
S ×2 at 0.1143 0.2495 0.5455; neighbours 4 La at 2.83–2.92 Å
O ×2 at 0.7125 0.2399 0.8077; neighbours 2 Ti at 1.89–1.95 Å, 2 La at 2.46–2.53 Å
O ×2 at 0.8509 0.7372 0.7830; neighbours 2 Ti at 1.79–2.27 Å, 2 La at 2.56–3.02 Å
O ×2 at 0.5453 0.2490 0.6609; neighbours 1 Ti at 1.83 Å, 3 La at 2.44–2.81 Å
O ×2 at 0.5840 0.7460 0.2128; neighbours 1 Ti at 1.84 Å, 3 La at 2.43–2.50 Å
O ×2 at 0.4329 0.2408 0.2175; neighbours 2 Ti at 1.90–2.15 Å, 3 La at 2.62–3.08 Å
Volume 411.3 Å³ per formula unit, formation energy -1381 kcal/mol

---

La20Ti11S44O6
Space group Pmmn (No. 59), 162 atoms in the conventional cell, origin choice 2
Cell: a = 14.307 Å, b = 22.679 Å, c = 10.411 Å
La ×8 at 0.4594 0.3395 0.0503; neighbours 1 O at 2.52 Å, 8 S at 2.95–3.13 Å
La ×8 at 0.9625 0.8356 0.3624; neighbours 1 O at 2.50 Å, 8 S at 2.73–3.23 Å
La ×4 at 0.2500 0.8402 0.3638; neighbours 7 S at 2.81–3.10 Å, 1 O at 3.12 Å
La ×4 at 0.7500 0.5334 0.6147; neighbours 8 S at 2.71–3.41 Å, 1 O at 3.35 Å
La ×4 at 0.2500 0.6587 0.9528; neighbours 7 S at 2.83–3.06 Å, 1 O at 2.92 Å
La ×8 at 0.5545 0.0305 0.3335; neighbours 9 S at 2.82–3.39 Å
La ×4 at 0.2500 0.4666 0.9248; neighbours 8 S at 2.84–3.09 Å, 1 O at 3.21 Å
Ti ×2 at 0.2500 0.2500 0.8419; neighbours 6 S at 2.43–2.53 Å
Ti ×4 at 0.0964 0.2500 0.3399; neighbours 2 O at 1.95 Å, 4 S at 2.35–2.68 Å
Ti ×8 at 0.1180 0.5620 0.1543; neighbours 1 O at 1.89 Å, 5 S at 2.39–2.56 Å
Ti ×4 at 0.1345 0.7500 0.6651; neighbours 6 S at 2.41–2.55 Å
Ti ×2 at 0.2500 0.2500 0.5438; neighbours 2 O at 1.98 Å, 4 S at 2.34–2.62 Å
Ti ×2 at 0.2500 0.2500 0.1414; neighbours 2 O at 1.96 Å, 4 S at 2.42–2.58 Å
S ×8 at 0.3868 0.5699 0.9213; neighbours 1 Ti at 2.43 Å, 4 La at 2.83–3.05 Å
S ×8 at 0.8810 0.5432 0.8405; neighbours 1 Ti at 2.39 Å, 4 La at 3.01–3.10 Å
S ×4 at 0.7500 0.6822 0.6600; neighbours 4 Ti at 2.58–2.68 Å, 1 La at 3.41 Å
S ×8 at 0.5891 0.5667 0.4986; neighbours 4 La at 2.71–2.84 Å
S ×8 at 0.6163 0.3300 0.8423; neighbours 1 Ti at 2.45 Å, 4 La at 2.88–3.13 Å
S ×8 at 0.5598 0.9251 0.1608; neighbours 1 Ti at 2.56 Å, 4 La at 2.94–3.01 Å
S ×8 at 0.3818 0.5687 0.3890; neighbours 1 Ti at 2.45 Å, 5 La at 2.81–3.39 Å
S ×4 at 0.7500 0.1718 0.3401; neighbours 2 Ti at 2.42 Å, 2 La at 3.06–3.10 Å
S ×8 at 0.5089 0.1703 0.3345; neighbours 2 Ti at 2.35–2.55 Å, 3 La at 3.05–3.24 Å
S ×4 at 0.2500 0.5116 0.6697; neighbours 4 La at 2.83–3.13 Å
S ×4 at 0.7500 0.8314 0.3187; neighbours 2 Ti at 2.34–2.49 Å, 2 La at 3.08 Å
S ×4 at 0.8862 0.2500 0.1056; neighbours 1 Ti at 2.41 Å, 4 La at 2.91–3.05 Å
S ×4 at 0.7500 0.8347 0.0003; neighbours 2 Ti at 2.42–2.53 Å, 3 La at 3.04–3.09 Å
S ×4 at 0.6151 0.2500 0.5688; neighbours 1 Ti at 2.45 Å, 4 La at 2.90–3.01 Å
S ×4 at 0.0800 0.2500 0.8491; neighbours 1 Ti at 2.43 Å, 4 La at 2.97–3.00 Å
O ×4 at 0.2500 0.9347 0.1455; neighbours 2 Ti at 1.89 Å, 4 La at 2.92–3.35 Å
O ×4 at 0.6132 0.7500 0.8465; neighbours 2 Ti at 1.96 Å, 2 La at 2.52 Å
O ×4 at 0.3877 0.2500 0.5257; neighbours 2 Ti at 1.95–1.98 Å, 2 La at 2.50 Å
Volume 1689.0 Å³ per formula unit, formation energy -4344 kcal/mol

---

La4Ti3S4O8
Space group C2 (No. 5), 76 atoms in the conventional cell
Cell: a = 18.391 Å, b = 3.907 Å, c = 17.787 Å, β = 110.09 °
La ×4 at 0.6884 0.0021 0.1775; neighbours 4 O at 2.49–2.74 Å, 5 S at 2.93–3.22 Å
La ×4 at 0.9495 0.5045 0.3154; neighbours 5 O at 2.50–2.66 Å, 4 S at 2.94–2.99 Å
La ×4 at 0.2021 0.9911 0.5705; neighbours 5 O at 2.49–2.73 Å, 4 S at 2.93–3.06 Å
La ×4 at 0.8656 0.4935 0.0614; neighbours 4 O at 2.53–2.66 Å, 5 S at 2.85–3.01 Å
Ti ×4 at 0.0091 0.0324 0.1885; neighbours 5 O at 1.82–2.13 Å, 1 S at 2.62 Å
Ti ×2 at 0.0000 0.0730 0.5000; neighbours 2 O at 1.85 Å, 4 S at 2.36–2.86 Å
Ti ×4 at 0.1495 0.9651 0.3279; neighbours 5 O at 1.84–2.12 Å, 1 S at 2.66 Å
Ti ×2 at 0.0000 0.8174 0.0000; neighbours 4 O at 1.76–1.89 Å
S ×4 at 0.1328 0.9968 0.8099; neighbours 1 Ti at 2.62 Å, 5 La at 2.94–3.22 Å
S ×4 at 0.7829 0.4979 0.3012; neighbours 1 Ti at 2.66 Å, 5 La at 2.93–3.02 Å
S ×4 at 0.9208 0.4881 0.5298; neighbours 2 Ti at 2.36–2.86 Å, 3 La at 2.96–3.06 Å
S ×4 at 0.7118 0.5045 0.0646; neighbours 5 La at 2.85–2.97 Å
O ×4 at 0.0419 0.9920 0.3069; neighbours 2 Ti at 1.89–1.99 Å, 2 La at 2.59–2.66 Å
O ×4 at 0.2150 0.9931 0.4347; neighbours 1 Ti at 1.87 Å, 3 La at 2.49 Å
O ×4 at 0.0676 0.9987 0.6030; neighbours 1 Ti at 1.85 Å, 3 La at 2.50–2.73 Å
O ×4 at 0.6138 0.5022 0.2033; neighbours 2 Ti at 1.86–2.09 Å, 2 La at 2.52 Å
O ×4 at 0.9939 0.4926 0.1897; neighbours 2 Ti at 1.82–2.13 Å, 2 La at 2.63–2.66 Å
O ×4 at 0.5746 0.0304 0.0512; neighbours 1 Ti at 1.76 Å, 2 La at 2.49–2.60 Å
O ×4 at 0.6637 0.0015 0.3211; neighbours 2 Ti at 1.84–2.12 Å, 2 La at 2.56–2.74 Å
O ×4 at 0.0421 0.9904 0.9243; neighbours 2 Ti at 1.89–1.91 Å, 2 La at 2.53–2.55 Å
Volume 300.1 Å³ per formula unit, formation energy -1384 kcal/mol